Crystal structures (calculated, ±1.2 kcal/mol per atom)

### MoPt
Space group Pmma (No. 51), 4 atoms in the conventional cell
Cell: a = 4.458 Å, b = 2.723 Å, c = 4.909 Å
Mo ×2 at 0.7500 0.5000 0.6635; neighbours 4 Mo at 2.72–2.75 Å, 8 Pt at 2.75–2.81 Å
Pt ×2 at 0.7500 0.0000 0.1635; neighbours 4 Pt at 2.72–2.75 Å, 8 Mo at 2.75–2.81 Å
Volume 29.8 Å³ per formula unit, formation energy -16 kcal/mol

---

### Tm2CuGa3
Space group P3m1 (No. 156), 6 atoms in the conventional cell
Cell: a = 4.307 Å, c = 7.028 Å
Tm ×1 at 0.0000 0.0000 0.7331; neighbours 3 Cu at 2.85 Å, 9 Ga at 2.91–3.31 Å, 8 Tm at 3.32–4.31 Å
Tm ×1 at 0.0000 0.0000 0.2609; neighbours 9 Ga at 2.92–3.31 Å, 3 Cu at 3.14 Å, 8 Tm at 3.32–4.31 Å
Ga ×1 at 0.3333 0.6667 0.4780; neighbours 3 Cu at 2.52 Å, 6 Tm at 2.92–3.07 Å, 1 Ga at 3.05 Å
Ga ×1 at 0.3333 0.6667 0.0441; neighbours 4 Ga at 2.57–3.05 Å, 6 Tm at 2.92–3.31 Å
Ga ×1 at 0.6667 0.3333 0.9493; neighbours 3 Ga at 2.57 Å, 6 Tm at 2.91–3.31 Å, 1 Cu at 2.91 Å
Cu ×1 at 0.6667 0.3333 0.5346; neighbours 4 Ga at 2.52–2.91 Å, 6 Tm at 2.85–3.14 Å
Volume 112.9 Å³ per formula unit, formation energy -93 kcal/mol
Same arrangement of atoms: Pr2CuIn3, Er2CuIn3, Nd2CuIn3

---

### Ho3Ir2Ge3
Space group Cmcm (No. 63), 32 atoms in the conventional cell
Cell: a = 4.258 Å, b = 10.327 Å, c = 14.113 Å
Ho ×8 at 0.5000 0.0844 0.1106; neighbours 4 Ir at 2.95–3.23 Å, 7 Ge at 2.99–3.20 Å, 7 Ho at 3.46–4.26 Å
Ho ×4 at 0.5000 0.3599 0.2500; neighbours 5 Ge at 2.99–3.06 Å, 4 Ir at 3.05 Å, 8 Ho at 3.46–4.26 Å
Ge ×4 at 0.0000 0.1561 0.2500; neighbours 2 Ir at 2.56 Å, 7 Ho at 2.99–3.06 Å
Ge ×8 at 0.0000 0.1232 0.5350; neighbours 3 Ir at 2.46–2.65 Å, 1 Ge at 2.73 Å, 6 Ho at 2.99–3.20 Å
Ir ×8 at 0.5000 0.2010 0.6021; neighbours 4 Ge at 2.46–2.65 Å, 6 Ho at 2.95–3.23 Å
Volume 155.2 Å³ per formula unit, formation energy -185 kcal/mol